Crystal structures (calculated, ±5 kJ/mol per atom)

### YbZnIn
Space group P-6m2 (No. 187), 3 atoms in the conventional cell
Cell: a = 4.716 Å, c = 3.574 Å
Yb ×1 at 0.6667 0.3333 0.0000
Zn ×1 at 0.3333 0.6667 0.5000
In ×1 at 0.0000 0.0000 0.5000
Volume 68.8 Å³ per formula unit, formation energy -126 kJ/mol

---

### MgCu2Cr2W4O16
Space group P1 (No. 1), 25 atoms in the conventional cell
Cell: a = 4.931 Å, b = 7.310 Å, c = 8.113 Å, α = 79.33 °, β = 88.20 °, γ = 89.84 °
Mg ×1 at 0.7528 0.4612 0.4591
Cr ×1 at 0.7477 0.1772 0.1657
Cr ×1 at 0.2509 0.8217 0.8276
Cu ×1 at 0.7765 0.6523 0.7134
Cu ×1 at 0.2377 0.3388 0.2954
W ×1 at 0.7519 0.1347 0.6830
W ×1 at 0.2406 0.8391 0.3402
W ×1 at 0.7480 0.6903 0.1430
W ×1 at 0.2529 0.3344 0.8336
O ×1 at 0.3957 0.0688 0.2928
O ×1 at 0.5933 0.9133 0.6985
O ×1 at 0.0785 0.2945 0.0335
O ×1 at 0.9190 0.7028 0.9464
O ×1 at 0.9224 0.9170 0.1972
O ×1 at 0.0731 0.0752 0.7996
O ×1 at 0.5644 0.1873 0.8998
O ×1 at 0.4319 0.8079 0.0866
O ×1 at 0.8801 0.1908 0.4702
O ×1 at 0.0981 0.8239 0.5414
O ×1 at 0.6363 0.4436 0.1996
O ×1 at 0.3877 0.5629 0.8249
O ×1 at 0.5488 0.6961 0.3906
O ×1 at 0.4618 0.3084 0.6094
O ×1 at 0.9499 0.4087 0.6912
O ×1 at 0.0499 0.5956 0.3037
Volume 287.3 Å³ per formula unit, formation energy -4862 kJ/mol

---

### AsS
Space group P2_1/c (No. 14), 32 atoms in the conventional cell
Cell: a = 9.854 Å, b = 9.516 Å, c = 8.369 Å, β = 97.86 °
As ×4 at 0.3151 0.1374 0.5354
As ×4 at 0.3747 0.6398 0.3462
As ×4 at 0.8507 0.3368 0.8323
As ×4 at 0.0775 0.4599 0.3245
S ×4 at 0.2568 0.5181 0.5155
S ×4 at 0.1963 0.5579 0.9461
S ×4 at 0.5271 0.5311 0.7836
S ×4 at 0.8426 0.7192 0.8135
Volume 48.6 Å³ per formula unit, formation energy -29 kJ/mol

---

### KLa2NbO6
Space group C2/m (No. 12), 40 atoms in the conventional cell
Cell: a = 12.693 Å, b = 5.763 Å, c = 8.844 Å, β = 105.99 °
K ×4 at 0.1145 0.0000 0.4813
La ×4 at 0.1302 0.0000 0.9281
La ×4 at 0.0900 0.5000 0.2070
Nb ×4 at 0.3416 0.0000 0.2977
O ×8 at 0.0486 0.7304 0.7045
O ×4 at 0.5000 0.2479 0.0000
O ×8 at 0.2374 0.7690 0.1689
O ×4 at 0.1781 0.5000 0.5051
Volume 155.5 Å³ per formula unit, formation energy -3185 kJ/mol

---

### Ni2AlO4
Space group C2/c (No. 15), 28 atoms in the conventional cell
Cell: a = 8.128 Å, b = 7.590 Å, c = 5.718 Å, β = 131.74 °
Al ×4 at 0.5000 0.0000 0.0000
Ni ×4 at 0.5000 0.6012 0.2500
Ni ×4 at 0.7500 0.7500 0.0000
O ×8 at 0.0102 0.7472 0.4876
O ×8 at 0.7071 0.0044 0.4490
Volume 65.8 Å³ per formula unit, formation energy -1311 kJ/mol

---

### Zn2NiTaO6
Space group P2_1/m (No. 11), 20 atoms in the conventional cell
Cell: a = 5.095 Å, b = 7.453 Å, c = 5.293 Å, β = 93.68 °
Ta ×2 at 0.0000 0.0000 0.0000
Zn ×2 at 0.9859 0.7500 0.4632
Zn ×2 at 0.5054 0.7500 0.9436
Ni ×2 at 0.5000 0.0000 0.5000
O ×4 at 0.1841 0.4381 0.3254
O ×4 at 0.6907 0.5675 0.1779
O ×2 at 0.8690 0.2500 0.9484
O ×2 at 0.3755 0.7500 0.5694
Volume 100.3 Å³ per formula unit, formation energy -1881 kJ/mol

---

### CuAlH28S2ClO22
Space group P-1 (No. 2), 55 atoms in the conventional cell
Cell: a = 6.223 Å, b = 6.258 Å, c = 13.176 Å, α = 82.67 °, β = 87.76 °, γ = 85.42 °
Al ×1 at 0.5000 0.5000 0.0000
Cu ×1 at 0.0000 0.5000 0.5000
H ×2 at 0.6477 0.7148 0.1314
H ×2 at 0.5778 0.4885 0.1905
H ×2 at 0.5307 0.1258 0.1016
H ×2 at 0.2758 0.2023 0.0928
H ×2 at 0.1734 0.6884 0.0878
H ×2 at 0.8714 0.3060 0.0308
H ×2 at 0.6482 0.5077 0.3941
H ×2 at 0.6378 0.7142 0.4560
H ×2 at 0.7912 0.1472 0.5296
H ×2 at 0.0073 0.8858 0.3992
H ×2 at 0.0412 0.2902 0.3134
H ×2 at 0.0838 0.5343 0.2841
H ×2 at 0.3972 0.3534 0.3226
H ×2 at 0.6250 0.2230 0.3169
S ×2 at 0.9306 0.9857 0.1915
Cl ×1 at 0.5000 0.0000 0.5000
O ×2 at 0.9050 0.0527 0.2950
O ×2 at 0.7164 0.9496 0.1547
O ×2 at 0.0222 0.1611 0.1211
O ×2 at 0.0728 0.7863 0.1941
O ×2 at 0.5961 0.5736 0.1223
O ×2 at 0.4233 0.2344 0.0686
O ×2 at 0.2190 0.6230 0.0255
O ×2 at 0.7128 0.5743 0.4477
O ×2 at 0.0716 0.7970 0.4586
O ×2 at 0.1172 0.4077 0.3337
O ×2 at 0.5507 0.3660 0.3047
Volume 507.1 Å³ per formula unit, formation energy -6897 kJ/mol

---

### Sr6MgTe8O22
Space group P1 (No. 1), 37 atoms in the conventional cell
Cell: a = 7.435 Å, b = 9.132 Å, c = 9.786 Å, α = 92.23 °, β = 100.51 °, γ = 107.76 °
Sr ×1 at 0.7097 0.8922 0.9644
Sr ×1 at 0.3069 0.1163 0.0703
Sr ×1 at 0.1552 0.6938 0.9485
Sr ×1 at 0.8603 0.3013 0.0675
Sr ×1 at 0.6639 0.3683 0.4439
Sr ×1 at 0.2905 0.6788 0.6012
Mg ×1 at 0.2054 0.5107 0.3040
Te ×1 at 0.9039 0.7942 0.6493
Te ×1 at 0.0129 0.1617 0.3920
Te ×1 at 0.0237 0.2640 0.7643
Te ×1 at 0.9782 0.7595 0.2353
Te ×1 at 0.5269 0.9064 0.3105
Te ×1 at 0.4902 0.0855 0.7129
Te ×1 at 0.4636 0.4991 0.1366
Te ×1 at 0.5351 0.4871 0.8081
O ×1 at 0.0125 0.3779 0.3987
O ×1 at 0.9219 0.6225 0.5515
O ×1 at 0.4955 0.5611 0.3270
O ×1 at 0.4647 0.4711 0.6155
O ×1 at 0.1642 0.8565 0.7410
O ×1 at 0.8308 0.0804 0.2170
O ×1 at 0.3161 0.3166 0.8441
O ×1 at 0.7228 0.6895 0.1314
O ×1 at 0.5971 0.3568 0.1619
O ×1 at 0.4259 0.6406 0.8425
O ×1 at 0.0052 0.4270 0.8707
O ×1 at 0.0283 0.5841 0.1650
O ×1 at 0.5629 0.9116 0.6878
O ×1 at 0.4680 0.0873 0.3322
O ×1 at 0.4382 0.8647 0.1167
O ×1 at 0.5554 0.1088 0.9082
O ×1 at 0.0534 0.8806 0.0954
O ×1 at 0.9750 0.1165 0.8898
O ×1 at 0.8143 0.7072 0.8040
O ×1 at 0.2184 0.3516 0.1568
O ×1 at 0.2988 0.7693 0.3655
O ×1 at 0.7126 0.2340 0.6756
Volume 619.0 Å³ per formula unit, formation energy -7197 kJ/mol